Relaxed crystal structures (computed, ±5 kJ/mol per atom)

### Pd
Space group Fm-3m (No. 225), 4 atoms in the conventional cell
Cell: a = 3.875 Å
Pd ×4 at 0.0000 0.0000 0.0000; neighbours 12 Pd at 2.74 Å
Volume 14.5 Å³ per formula unit, formation energy 0 kJ/mol
Same arrangement of atoms: Tl, Ti, Cd, Zn

### Ir2ZnAl
Space group Fm-3m (No. 225), 16 atoms in the conventional cell
Cell: a = 5.980 Å
Al ×4 at 0.0000 0.0000 0.0000; neighbours 8 Ir at 2.59 Å, 6 Zn at 2.99 Å
Zn ×4 at 0.5000 0.0000 0.0000; neighbours 8 Ir at 2.59 Å, 6 Al at 2.99 Å
Ir ×8 at 0.2500 0.7500 0.2500; neighbours 4 Zn at 2.59 Å, 4 Al at 2.59 Å, 6 Ir at 2.99 Å
Volume 53.5 Å³ per formula unit, formation energy -236 kJ/mol
Same arrangement of atoms: BeNbRu2, MgRh2In, TmAg2In, WTc2Ga

### NaAsS2
Space group P2_1/c (No. 14), 16 atoms in the conventional cell
Cell: a = 5.786 Å, b = 11.304 Å, c = 5.553 Å, β = 91.47 °
Na ×4 at 0.0056 0.3760 0.7629; neighbours 6 S at 2.80–3.01 Å
As ×4 at 0.5461 0.6421 0.7419; neighbours 3 S at 2.18–2.33 Å
S ×4 at 0.4834 0.8397 0.6529; neighbours 2 As at 2.31 Å, 2 Na at 2.91–3.01 Å
S ×4 at 0.9204 0.8745 0.2334; neighbours 1 As at 2.18 Å, 4 Na at 2.80–2.87 Å
Volume 90.8 Å³ per formula unit, formation energy -279 kJ/mol

### Li3Ni3P4O16
Space group P2_1 (No. 4), 52 atoms in the conventional cell
Cell: a = 7.382 Å, b = 7.733 Å, c = 9.778 Å, β = 92.72 °
Li ×2 at 0.3295 0.3749 0.6831; neighbours 5 O at 1.83–2.16 Å
Li ×2 at 0.8394 0.1366 0.9306; neighbours 5 O at 1.83–2.04 Å
Li ×2 at 0.8352 0.1368 0.4292; neighbours 5 O at 1.80–2.20 Å
Ni ×2 at 0.3460 0.3540 0.1892; neighbours 5 O at 1.83–2.01 Å
Ni ×2 at 0.7751 0.5106 0.3748; neighbours 6 O at 1.86–2.37 Å
Ni ×2 at 0.7539 0.4931 0.8777; neighbours 6 O at 1.84–2.15 Å
P ×2 at 0.0568 0.8027 0.8569; neighbours 4 O at 1.52–1.55 Å
P ×2 at 0.0647 0.8212 0.3582; neighbours 4 O at 1.48–1.57 Å
P ×2 at 0.5645 0.6841 0.5960; neighbours 4 O at 1.47–1.61 Å
P ×2 at 0.5689 0.6852 0.1133; neighbours 4 O at 1.51–1.57 Å
O ×2 at 0.2180 0.8808 0.4646; neighbours 1 P at 1.57 Å, 1 Ni at 1.86 Å, 1 Li at 2.20 Å
O ×2 at 0.2087 0.8571 0.9618; neighbours 1 P at 1.54 Å, 1 Ni at 1.90 Å, 1 Li at 2.04 Å
O ×2 at 0.1349 0.8133 0.7126; neighbours 1 P at 1.55 Å, 1 Ni at 1.88 Å, 1 Li at 1.97 Å
O ×2 at 0.0905 0.4416 0.6513; neighbours 1 P at 1.48 Å, 2 Li at 1.80–1.85 Å
O ×2 at 0.1593 0.8082 0.2181; neighbours 1 P at 1.57 Å, 1 Ni at 1.84 Å, 1 Li at 1.97 Å
O ×2 at 0.1075 0.4228 0.1384; neighbours 1 P at 1.53 Å, 1 Li at 1.83 Å, 1 Ni at 1.88 Å
O ×2 at 0.2890 0.1515 0.2799; neighbours 1 P at 1.61 Å, 2 Ni at 1.86–1.98 Å
O ×2 at 0.2734 0.1354 0.7871; neighbours 1 P at 1.53 Å, 1 Ni at 1.87 Å, 1 Li at 2.16 Å
O ×2 at 0.3525 0.1849 0.0332; neighbours 1 P at 1.57 Å, 2 Ni at 1.91–2.01 Å
O ×2 at 0.4120 0.5557 0.1074; neighbours 1 P at 1.53 Å, 1 Ni at 1.83 Å, 1 Li at 1.98 Å
O ×2 at 0.3357 0.1989 0.5355; neighbours 1 P at 1.52 Å, 1 Ni at 1.90 Å, 1 Li at 1.99 Å
O ×2 at 0.4117 0.5628 0.5911; neighbours 1 P at 1.47 Å, 2 Li at 1.83–1.91 Å
O ×2 at 0.5044 0.8653 0.1474; neighbours 1 P at 1.51 Å, 1 Li at 2.02 Å, 1 Ni at 2.15 Å
O ×2 at 0.4906 0.3685 0.3479; neighbours 1 P at 1.59 Å, 2 Ni at 1.84–2.37 Å
O ×2 at 0.0027 0.6194 0.8942; neighbours 1 P at 1.52 Å, 1 Li at 2.03 Å, 1 Ni at 2.08 Å
O ×2 at 0.0195 0.6349 0.3969; neighbours 1 P at 1.53 Å, 1 Li at 1.97 Å, 1 Ni at 2.05 Å
Volume 278.8 Å³ per formula unit, formation energy -5171 kJ/mol

### MgZn2Bi3O8
Space group P1 (No. 1), 14 atoms in the conventional cell
Cell: a = 5.328 Å, b = 5.421 Å, c = 7.577 Å, α = 86.59 °, β = 69.81 °, γ = 84.91 °
Mg ×1 at 0.9527 0.5211 0.5423; neighbours 6 O at 2.04–2.16 Å
Zn ×1 at 0.5922 0.6653 0.3197; neighbours 4 O at 1.90–2.10 Å
Zn ×1 at 0.4732 0.1405 0.5653; neighbours 4 O at 1.94–2.01 Å
Bi ×1 at 0.2757 0.4957 0.9263; neighbours 3 O at 2.03–2.16 Å
Bi ×1 at 0.0399 0.0258 0.2870; neighbours 5 O at 2.09–2.24 Å
Bi ×1 at 0.8906 0.9909 0.8149; neighbours 5 O at 2.15–2.59 Å
O ×1 at 0.7355 0.8498 0.4970; neighbours 2 Zn at 1.98–2.10 Å, 1 Bi at 2.09 Å, 1 Mg at 2.11 Å
O ×1 at 0.1369 0.1676 0.5169; neighbours 1 Zn at 1.94 Å, 1 Mg at 2.06 Å, 2 Bi at 2.18–2.38 Å
O ×1 at 0.8279 0.8847 0.1177; neighbours 1 Zn at 2.01 Å, 2 Bi at 2.19–2.25 Å
O ×1 at 0.2425 0.1321 0.8388; neighbours 1 Zn at 2.01 Å, 2 Bi at 2.15 Å
O ×1 at 0.1674 0.6682 0.7025; neighbours 2 Bi at 2.11–2.19 Å, 1 Mg at 2.16 Å
O ×1 at 0.2452 0.6729 0.3001; neighbours 1 Zn at 1.90 Å, 1 Bi at 2.13 Å, 1 Mg at 2.13 Å
O ×1 at 0.6780 0.4351 0.7967; neighbours 2 Bi at 2.03–2.59 Å, 1 Mg at 2.04 Å
O ×1 at 0.7422 0.3503 0.3890; neighbours 2 Zn at 1.94–1.98 Å, 1 Mg at 2.16 Å, 1 Bi at 2.24 Å
Volume 204.5 Å³ per formula unit, formation energy -1965 kJ/mol

### RbSO3
Space group P321 (No. 150), 30 atoms in the conventional cell
Cell: a = 10.027 Å, c = 6.382 Å
Rb ×3 at 0.2936 0.0000 0.0000; neighbours 10 O at 2.92–3.33 Å
Rb ×3 at 0.6180 0.0000 0.5000; neighbours 8 O at 2.85–2.98 Å
S ×2 at 0.0000 0.0000 0.6699; neighbours 3 O at 1.45 Å, 1 S at 2.17 Å
S ×2 at 0.3333 0.6667 0.0838; neighbours 3 O at 1.45 Å, 1 S at 2.13 Å
S ×2 at 0.3333 0.6667 0.7506; neighbours 3 O at 1.45 Å, 1 S at 2.13 Å
O ×6 at 0.2056 0.5169 0.6915; neighbours 1 S at 1.45 Å, 3 Rb at 2.92–2.98 Å
O ×6 at 0.1809 0.6383 0.1377; neighbours 1 S at 1.45 Å, 3 Rb at 2.88–3.33 Å
O ×6 at 0.1494 0.1278 0.7295; neighbours 1 S at 1.45 Å, 3 Rb at 2.85–3.24 Å
Volume 92.6 Å³ per formula unit, formation energy -895 kJ/mol
Same arrangement of atoms: KSO3

### Tm2FeSi4
Space group Amm2 (No. 38), 14 atoms in the conventional cell
Cell: a = 3.921 Å, b = 4.050 Å, c = 14.908 Å
Tm ×2 at 0.5000 0.5000 0.3972; neighbours 10 Si at 2.85–2.95 Å, 1 Fe at 3.05 Å, 6 Tm at 3.61–4.05 Å
Tm ×2 at 0.0000 0.0000 0.1005; neighbours 10 Si at 2.95–3.18 Å, 4 Fe at 3.14 Å, 6 Tm at 3.61–4.05 Å
Fe ×2 at 0.5000 0.5000 0.1926; neighbours 5 Si at 2.19–2.25 Å, 5 Tm at 3.05–3.14 Å
Si ×2 at 0.5000 0.5000 0.0415; neighbours 1 Fe at 2.25 Å, 2 Si at 2.51 Å, 6 Tm at 2.95 Å
Si ×2 at 0.0000 0.0000 0.4360; neighbours 2 Si at 2.51 Å, 6 Tm at 2.88–3.18 Å
Si ×2 at 0.5000 0.0000 0.2577; neighbours 2 Fe at 2.25 Å, 4 Tm at 2.90–3.06 Å
Si ×2 at 0.0000 0.5000 0.2586; neighbours 2 Fe at 2.19 Å, 4 Tm at 2.85–3.11 Å
Volume 118.4 Å³ per formula unit, formation energy -400 kJ/mol

### CeNiC2
Space group Amm2 (No. 38), 8 atoms in the conventional cell
Cell: a = 3.839 Å, b = 4.532 Å, c = 6.101 Å
Ce ×2 at 0.0000 0.5000 0.4900; neighbours 8 C at 2.74–2.77 Å, 6 Ni at 3.05 Å, 8 Ce at 3.80–4.53 Å
Ni ×2 at 0.5000 0.5000 0.1004; neighbours 4 C at 1.96–2.01 Å, 6 Ce at 3.05 Å
C ×4 at 0.5000 0.6505 0.7906; neighbours 1 C at 1.36 Å, 2 Ni at 1.96–2.01 Å, 4 Ce at 2.74–2.77 Å
Volume 53.1 Å³ per formula unit, formation energy -144 kJ/mol